# Crystal structures (calculated, ±0.05 eV per atom)

### NbN2Cl5
Space group P4/mnc (No. 128), 32 atoms in the conventional cell
Cell: a = 6.640 Å, c = 20.468 Å
Nb ×4 at 0.0000 0.0000 0.3564; neighbours 5 Cl at 2.22–2.30 Å
N ×2 at 0.0000 0.0000 0.5000
N ×4 at 0.0000 0.5000 0.2500
N ×2 at 0.0000 0.0000 0.0000
Cl ×16 at 0.2811 0.1850 0.3835; neighbours 1 Nb at 2.30 Å
Cl ×4 at 0.0000 0.0000 0.2477; neighbours 1 Nb at 2.22 Å
Volume 225.6 Å³ per formula unit, formation energy 1.83 eV per formula unit

### CePdIn2
Space group Cmcm (No. 63), 16 atoms in the conventional cell
Cell: a = 4.580 Å, b = 10.668 Å, c = 7.370 Å
Ce ×4 at 0.0000 0.4241 0.2500; neighbours 5 Pd at 3.02–3.94 Å, 10 In at 3.26–3.55 Å, 4 Ce at 4.03–4.58 Å
In ×8 at 0.0000 0.1384 0.0508; neighbours 3 Pd at 2.76–2.82 Å, 4 In at 2.94–3.39 Å, 5 Ce at 3.26–3.55 Å
Pd ×4 at 0.5000 0.2074 0.2500; neighbours 6 In at 2.76–2.82 Å, 5 Ce at 3.02–3.94 Å
Volume 90.0 Å³ per formula unit, formation energy −3.21 eV per formula unit

### Nb3V3AlSn
Space group R3 (No. 146), 24 atoms in the conventional cell
Cell: a = 7.225 Å, c = 8.664 Å
Nb ×9 at 0.0084 0.2543 0.2503; neighbours 6 V at 2.47–3.17 Å, 2 Al at 2.80–2.87 Å, 2 Sn at 2.87–2.89 Å, 4 Nb at 3.07–3.13 Å
Al ×3 at 0.3333 0.6667 0.1736; neighbours 6 V at 2.78–2.84 Å, 6 Nb at 2.80–2.87 Å
V ×9 at 0.6608 0.0668 0.0842; neighbours 6 Nb at 2.47–3.17 Å, 2 Al at 2.78–2.84 Å, 2 Sn at 2.81–2.85 Å, 4 V at 3.02–3.30 Å
Sn ×3 at 0.3333 0.6667 0.6560; neighbours 6 V at 2.81–2.85 Å, 6 Nb at 2.87–2.89 Å
Volume 130.5 Å³ per formula unit, formation energy −1.34 eV per formula unit